# BeSe polymorphs (calculated, machine-learned potential, ±0.3 kcal/mol)

1) P-1, 43.6 Å³ per formula unit, relative energy 12.7 kcal/mol; a = 3.636 Å, b = 3.639 Å, c = 7.615 Å, α = 89.4 °, β = 89.0 °, γ = 60.1 °
   Be (0.007, 0.515, 0.251): 3 Se at 2.10 Å
   Se (0.674, 0.181, 0.251): 3 Be at 2.10 Å
2) F-43m, 33.6 Å³ per formula unit, relative energy 0.0 kcal/mol; a = 5.124 Å
   Be (0.000, 0.500, 0.000): 4 Se at 2.22 Å
   Se (0.750, 0.250, 0.250): 4 Be at 2.22 Å

# BeSiN2 polymorphs (±0.6 kcal/mol)

a) I-42d, 33.1 Å³ per formula unit, energy above the lowest 0.3 kcal/mol; a = 4.041 Å, c = 8.097 Å
   Be (0.500, 0.000, 0.750): 4 N at 1.76 Å
   Si (0.000, 0.500, 0.750): 4 N at 1.74 Å
   N (0.750, 0.755, 0.375): 2 Si at 1.74 Å, 2 Be at 1.76 Å
b) P3m1, 33.4 Å³ per formula unit, energy above the lowest 16.7 kcal/mol; a = 2.872 Å, c = 4.672 Å
   Be (0.667, 0.333, 0.519): 4 N at 1.73–1.85 Å
   Si (0.000, 0.000, 0.983): 4 N at 1.67–1.78 Å
   N (0.667, 0.333, 0.124): 3 Si at 1.78 Å, 1 Be at 1.85 Å
   N (0.000, 0.000, 0.625): 1 Si at 1.67 Å, 3 Be at 1.73 Å
c) Pna2_1, 33.1 Å³ per formula unit, energy above the lowest 0.0 kcal/mol; a = 4.959 Å, b = 5.729 Å, c = 4.660 Å
   Be (0.083, 0.625, 1.000): 4 N at 1.76–1.78 Å
   Si (0.085, 0.125, 0.999): 4 N at 1.73 Å
   N (0.584, 0.872, 0.379): 2 Si at 1.73 Å, 2 Be at 1.76 Å
   N (0.079, 0.122, 0.374): 2 Si at 1.74 Å, 2 Be at 1.76–1.78 Å

# BeSiP2 polymorphs

a) I-42d, 65.8 Å³ per formula unit, relative energy 0.0 kcal/mol
   Be: 4 P at 2.16 Å
   Si: 4 P at 2.25 Å
   P: 2 Be at 2.16 Å, 2 Si at 2.25 Å
b) Fm-3m, 51.5 Å³ per formula unit, relative energy 100.8 kcal/mol
   Si: 8 P at 2.56 Å
   P: 4 Si at 2.56 Å

# BeTe polymorphs (±7 meV/atom)

A) P6_3mc, 43.9 Å³ per formula unit, relative energy 8 meV/atom; a = 3.945 Å, c = 6.514 Å
   Be (0.667, 0.333, 0.501): 4 Te at 2.42 Å
   Te (0.667, 0.333, 0.874): 4 Be at 2.42 Å

B) F-43m, 43.9 Å³ per formula unit, relative energy 0 meV/atom; a = 5.599 Å
   Be (0.750, 0.250, 0.750): 4 Te at 2.42 Å
   Te (0.000, 0.000, 0.000): 4 Be at 2.42 Å

# BeZrO3 polymorphs (±0.8 kcal/mol)

A) P1, 58.8 Å³ per formula unit, relative energy 0.0 kcal/mol; a = 3.230 Å, b = 4.082 Å, c = 4.861 Å, α = 67.2 °, β = 84.8 °, γ = 88.2 °
   Zr (0.001, 0.862, 0.796): 6 O at 2.05–2.19 Å
   Be (0.431, 0.448, 0.429): 3 O at 1.54–1.60 Å
   O (0.053, 0.436, 0.670): 1 Be at 1.60 Å, 2 Zr at 2.05–2.19 Å
   O (0.542, 0.048, 0.508): 1 Be at 1.56 Å, 2 Zr at 2.05–2.10 Å
   O (0.473, 0.705, 0.097): 1 Be at 1.54 Å, 2 Zr at 2.09–2.12 Å
B) Cm, 72.6 Å³ per formula unit, relative energy 10.6 kcal/mol; a = 5.633 Å, b = 5.446 Å, c = 5.477 Å, β = 120.2 °
   Zr (0.491, 0.500, 0.961): 5 O at 1.87–2.14 Å
   Be (0.040, 0.500, 0.268): 3 O at 1.50–1.58 Å
   O (0.276, 0.500, 0.566): 1 Be at 1.50 Å, 1 Zr at 1.87 Å
   O (0.847, 0.275, 0.103): 1 Be at 1.58 Å, 2 Zr at 2.03–2.14 Å

# Bi12Rh12O41 polymorphs (±10 kcal/mol)

1) P3m1, 789.6 Å³ per formula unit, energy above the lowest 16.2 kcal/mol
   Bi: 7 to 8 O at 2.05–2.57 Å
   Rh: 6 O at 1.96–2.02 Å
   O: 0 to 2 Rh at 1.96–2.02 Å, 2 to 4 Bi at 2.05–2.57 Å
2) Imm2, 789.0 Å³ per formula unit, energy above the lowest 0.0 kcal/mol
   Bi: 7 to 8 O at 2.06–2.59 Å
   Rh: 6 O at 1.97–2.00 Å
   O: 0 to 2 Rh at 1.97–2.00 Å, 2 to 4 Bi at 2.06–2.59 Å